Reactions of solids, 0 K (computed)

3 CaF2 + Lu2Te3 → 3 CaTe + 2 LuF3   −4 ± 40 kJ/mol
NaBr + RbI → NaI + RbBr   10 ± 3 kJ/mol
2 MgF2 + HfTe2 → 2 MgTe + HfF4   185 ± 30 kJ/mol
Mg3N2 + 2 YF3 → 3 MgF2 + 2 YN   −220 ± 40 kJ/mol

---

Mixtures of solids and their lowest-energy products at 0 K

CaF2 + Th: no products of lower energy found

Ga2S3 + Gd2S3: no products of lower energy found

---

CaF2 + Mo: no products of lower energy found

PdCl2 + Ni -> Pd + NiCl2
Formation energies (kJ/mol): PdCl2 -180; Ni 0; Pd 0; NiCl2 -312.
ΔE = 1×(0) + 1×(-312) − 1×(-180) − 1×(0) = -132 ± 8 kJ/mol

5 IrF4 + 4 Nb -> 5 Ir + 4 NbF5
Formation energies (kJ/mol): IrF4 -669.623; Nb 0.000; Ir 0.000; NbF5 -1829.900.
ΔE = 5×(0.000) + 4×(-1829.900) − 5×(-669.623) − 4×(0.000) ≈ -3971 ± 60 kJ/mol

---

Crystal structures of CaF3 (±0.6 kcal/mol)

a) R3m, 44.9 Å³ per formula unit, relative energy 8.9 kcal/mol
   Ca: 14 F at 2.33–2.91 Å
   F: 4 Ca at 2.40–2.48 Å
   F: 4 Ca at 2.33–2.49 Å
   F: 6 Ca at 2.76–2.91 Å
b) P2_1/m, 49.0 Å³ per formula unit, relative energy 0.0 kcal/mol
   Ca: 9 F at 2.32–2.53 Å
   F: 2 Ca at 2.39 Å
   F: 3 Ca at 2.36–2.53 Å
   F: 4 Ca at 2.32–2.46 Å

---

Relaxed crystal structures (±0.7 kcal/mol per atom)

### Ca13Y6F43
Space group R3 (No. 146), 186 atoms in the conventional cell
Cell: a = 16.802 Å, c = 9.597 Å
Ca ×9 at 0.5734 0.9381 0.5119
Ca ×9 at 0.9665 0.2407 0.1693
Ca ×9 at 0.0683 0.5064 0.1702
Ca ×9 at 0.8396 0.1021 0.5026
Ca ×3 at 0.6667 0.3333 0.8682
Y ×9 at 0.8554 0.9835 0.1819
Y ×9 at 0.2069 0.5241 0.4911
F ×9 at 0.5236 0.7817 0.6650
F ×9 at 0.5972 0.8216 0.4179
F ×9 at 0.9457 0.3654 0.2430
F ×9 at 0.6963 0.0801 0.4317
F ×9 at 0.0868 0.1917 0.9916
F ×9 at 0.0850 0.3816 0.0813
F ×9 at 0.7195 0.9621 0.5884
F ×9 at 0.8300 0.0998 0.2623
F ×9 at 0.0654 0.5012 0.4145
F ×9 at 0.1171 0.2697 0.2588
F ×9 at 0.8649 0.9827 0.4197
F ×9 at 0.2184 0.5363 0.8990
F ×9 at 0.2010 0.5154 0.2496
F ×9 at 0.8929 0.9869 0.7253
F ×3 at 0.3333 0.6667 0.5821
Volume 782.1 Å³ per formula unit, formation energy -6142 kcal/mol

### CaZnF2
Space group Fd-3m (No. 227), 64 atoms in the conventional cell, origin choice 2
Cell: a = 10.476 Å
Ca ×16 at 0.5000 0.0000 0.5000
Zn ×16 at 0.5000 0.0000 0.0000
F ×32 at 0.5334 0.7166 0.0334
Volume 71.9 Å³ per formula unit, formation energy -247 kcal/mol

---

Reactions of solids, 0 K

3 CaF2 + 2 YBr3 ⟶ 3 CaBr2 + 2 YF3   -118 ± 12 kJ/mol
3 MgSe + La2O3 ⟶ 3 MgO + La2Se3   -249 ± 30 kJ/mol
3 ZnCl2 + Sc2Te3 ⟶ 3 ZnTe + 2 ScCl3   -303 ± 40 kJ/mol
BaO + CdBr2 ⟶ BaBr2 + CdO   -146 ± 8 kJ/mol
3 MgS + 2 LuN ⟶ Mg3N2 + Lu2S3   218 ± 30 kJ/mol
2 AgI + CdBr2 ⟶ 2 AgBr + CdI2   36 ± 5 kJ/mol
Li2O + Rb2Te ⟶ Li2Te + Rb2O   269 ± 17 kJ/mol
CaO + BaCl2 ⟶ CaCl2 + BaO   147 ± 8 kJ/mol
Al2Se3 + 2 YCl3 ⟶ 2 AlCl3 + Y2Se3   63 ± 40 kJ/mol
Cd3N2 + 2 AlF3 ⟶ 3 CdF2 + 2 AlN   56 ± 40 kJ/mol